Crystal structures (computed, machine-learned potential, ±0.05 eV/atom)

### SmCuGa3
Space group I-4m2 (No. 119), 10 atoms in the conventional cell
Cell: a = 4.102 Å, c = 10.571 Å
Sm ×2 at 0.5000 0.0000 0.7500; neighbours 12 Ga at 3.14–3.35 Å, 4 Cu at 3.35 Å, 4 Sm at 4.10 Å
Ga ×4 at 0.5000 0.0000 0.3649; neighbours 3 Ga at 2.43–2.50 Å, 2 Cu at 2.50 Å, 4 Sm at 3.14 Å
Ga ×2 at 0.0000 0.0000 0.5000; neighbours 4 Ga at 2.50 Å, 4 Cu at 2.90 Å, 4 Sm at 3.35 Å
Cu ×2 at 0.5000 0.5000 0.5000; neighbours 8 Ga at 2.50–2.90 Å, 4 Sm at 3.35 Å
Volume 88.9 Å³ per formula unit, formation energy −0.588 eV/atom
Same arrangement of atoms: SmPdGa3, TbNiGa3, NdPtGa3, PrPtGa3

### Sm8Cu3Ga48
Space group P-42m (No. 111), 59 atoms in the conventional cell
Cell: a = 6.002 Å, c = 30.342 Å
Sm ×2 at 0.0000 0.0000 0.6238; neighbours 16 Ga at 3.11–3.88 Å, 4 Sm at 4.24 Å
Sm ×2 at 0.0000 0.0000 0.1234; neighbours 16 Ga at 3.14–3.93 Å, 1 Cu at 3.74 Å, 4 Sm at 4.24 Å
Sm ×2 at 0.5000 0.5000 0.6218; neighbours 16 Ga at 3.14–3.92 Å, 1 Cu at 3.70 Å, 4 Sm at 4.24 Å
Sm ×2 at 0.5000 0.5000 0.1233; neighbours 16 Ga at 3.13–3.93 Å, 1 Cu at 3.74 Å, 4 Sm at 4.24 Å
Ga ×4 at 0.7504 0.7504 0.9567; neighbours 2 Cu at 2.49 Å, 7 Ga at 2.58–3.00 Å, 2 Sm at 3.22 Å
Ga ×4 at 0.7630 0.7630 0.4588; neighbours 5 Ga at 2.51–2.86 Å, 1 Cu at 2.56 Å, 2 Sm at 3.21–3.31 Å
Ga ×4 at 0.2504 0.7496 0.9567; neighbours 2 Cu at 2.49 Å, 7 Ga at 2.58–3.00 Å, 2 Sm at 3.22 Å
Ga ×4 at 0.2399 0.7601 0.4585; neighbours 5 Ga at 2.51–2.86 Å, 1 Cu at 2.54 Å, 2 Sm at 3.22–3.29 Å
Ga ×4 at 0.8248 0.8248 0.7136; neighbours 6 Ga at 2.54–3.01 Å, 2 Sm at 3.11–3.92 Å
Ga ×4 at 0.8279 0.8279 0.2149; neighbours 6 Ga at 2.54–3.01 Å, 2 Sm at 3.14–3.93 Å
Ga ×4 at 0.3266 0.6734 0.7133; neighbours 6 Ga at 2.54–3.01 Å, 2 Sm at 3.14–3.88 Å
Ga ×4 at 0.3286 0.6714 0.2147; neighbours 6 Ga at 2.54–3.01 Å, 2 Sm at 3.13–3.93 Å
Ga ×4 at 0.5000 0.0000 0.5894; neighbours 5 Ga at 2.41–2.58 Å, 4 Sm at 3.16–3.18 Å
Ga ×4 at 0.5000 0.0000 0.0915; neighbours 5 Ga at 2.41–2.58 Å, 4 Sm at 3.15 Å
Ga ×4 at 0.5000 0.0000 0.6689; neighbours 5 Ga at 2.41–2.60 Å, 4 Sm at 3.30–3.32 Å
Ga ×4 at 0.5000 0.0000 0.1708; neighbours 5 Ga at 2.41–2.59 Å, 4 Sm at 3.33 Å
Cu ×1 at 0.0000 0.0000 0.0000; neighbours 8 Ga at 2.49 Å, 2 Sm at 3.74 Å
Cu ×1 at 0.5000 0.5000 0.5000; neighbours 8 Ga at 2.54–2.56 Å, 2 Sm at 3.70 Å
Cu ×1 at 0.5000 0.5000 0.0000; neighbours 8 Ga at 2.49 Å, 2 Sm at 3.74 Å
Volume 1093.2 Å³ per formula unit, formation energy −0.406 eV/atom

### SrCu2Ga
Space group R-3m (No. 166), 12 atoms in the conventional cell
Cell: a = 4.255 Å, c = 15.854 Å
Sr ×3 at 0.0000 0.0000 0.0000; neighbours 8 Cu at 3.01–3.35 Å, 6 Ga at 3.61 Å, 6 Sr at 4.26 Å
Ga ×3 at 0.3333 0.6667 0.1667; neighbours 6 Cu at 2.48 Å, 6 Sr at 3.61 Å
Cu ×6 at 0.0000 0.0000 0.1899; neighbours 3 Ga at 2.48 Å, 3 Cu at 2.57 Å, 4 Sr at 3.01–3.35 Å
Volume 82.9 Å³ per formula unit, formation energy −0.268 eV/atom

### Tb2CuGa3
Space group P3m1 (No. 156), 6 atoms in the conventional cell
Cell: a = 4.340 Å, c = 7.216 Å
Tb ×1 at 0.0000 0.0000 0.7344; neighbours 3 Cu at 2.91 Å, 9 Ga at 2.96–3.34 Å, 8 Tb at 3.42–4.34 Å
Tb ×1 at 0.0000 0.0000 0.2609; neighbours 9 Ga at 2.96–3.34 Å, 3 Cu at 3.17 Å, 8 Tb at 3.42–4.34 Å
Ga ×1 at 0.3333 0.6667 0.4801; neighbours 3 Cu at 2.53 Å, 6 Tb at 2.96–3.11 Å
Ga ×1 at 0.3333 0.6667 0.0409; neighbours 3 Ga at 2.58 Å, 6 Tb at 2.97–3.34 Å
Ga ×1 at 0.6667 0.3333 0.9541; neighbours 3 Ga at 2.58 Å, 6 Tb at 2.96–3.34 Å, 1 Cu at 3.06 Å
Cu ×1 at 0.6667 0.3333 0.5297; neighbours 4 Ga at 2.53–3.06 Å, 6 Tb at 2.91–3.17 Å
Volume 117.7 Å³ per formula unit, formation energy −0.682 eV/atom
Same arrangement of atoms: Dy2CuGa3

* * *

Crystal structure (±0.03 eV per atom)

CuGa5Te8
Space group P-42m (No. 111), 14 atoms in the conventional cell
Cell: a = 5.861 Å, c = 11.906 Å
Ga ×4 at 0.0000 0.5000 0.7558; neighbours 4 Te at 2.59–2.67 Å
Ga ×1 at 0.0000 0.0000 0.5000; neighbours 4 Te at 2.63 Å
Cu ×1 at 0.5000 0.5000 0.0000; neighbours 4 Te at 2.58 Å
Te ×4 at 0.2711 0.2711 0.6149; neighbours 3 Ga at 2.63–2.67 Å
Te ×4 at 0.2353 0.2353 0.1140; neighbours 1 Cu at 2.58 Å, 2 Ga at 2.59 Å
Volume 409.0 Å³ per formula unit, formation energy -5.63 eV per formula unit